Crystal structures (computed, machine-learned potential, ±0.03 eV/atom)

### Ba2LaVO6
Space group Pn-3 (No. 201), 40 atoms in the conventional cell, origin choice 2
Cell: a = 8.438 Å
Ba ×2 at 0.2500 0.2500 0.2500; neighbours 12 O at 2.99 Å
Ba ×6 at 0.7500 0.7500 0.2500; neighbours 12 O at 2.86–3.12 Å
La ×4 at 0.5000 0.5000 0.5000; neighbours 6 O at 2.34 Å
V ×4 at 0.0000 0.0000 0.0000; neighbours 6 O at 1.89 Å
O ×24 at 0.9893 0.0112 0.2229; neighbours 1 V at 1.89 Å, 1 La at 2.34 Å, 4 Ba at 2.86–3.12 Å
Volume 150.2 Å³ per formula unit, formation energy -3.067 eV/atom

### Na3La2Zr2P5SO24
Space group P1 (No. 1), 111 atoms in the conventional cell
Cell: a = 8.864 Å, b = 8.877 Å, c = 23.031 Å, α = 89.78 °, β = 89.90 °, γ = 61.24 °
Na: neighbours 5 to 8 O at 2.28–3.05 Å
La: neighbours 7 to 8 O at 2.28–3.21 Å
Zr: neighbours 6 O at 1.99–2.25 Å
P: neighbours 4 O at 1.50–1.58 Å
S: neighbours 4 O at 1.45–1.49 Å
O: neighbours 0 to 1 S at 1.45–1.49 Å, 0 to 1 Zr at 1.99–2.25 Å, 0 to 1 P at 1.50–1.58 Å, 0 to 2 La at 2.28–3.21 Å, 0 to 2 Na at 2.28–3.05 Å
Volume 529.6 Å³ per formula unit, formation energy -2.908 eV/atom

### KNa2SbF6
Space group Fm-3m (No. 225), 40 atoms in the conventional cell
Cell: a = 9.222 Å
K ×4 at 0.0000 0.0000 0.0000; neighbours 6 F at 2.45 Å
Na ×8 at 0.2500 0.7500 0.7500
Sb ×4 at 0.5000 0.5000 0.5000; neighbours 6 F at 2.16 Å
F ×24 at 0.2339 0.5000 0.0000; neighbours 1 Sb at 2.16 Å, 1 K at 2.45 Å
Volume 196.1 Å³ per formula unit, formation energy -2.456 eV/atom